Relaxed crystal structures (calculated, from a machine-learned potential, ±0.05 eV per atom)

Ni2Zr6O
Space group C2/m (No. 12), 18 atoms in the conventional cell
Cell: a = 10.875 Å, b = 3.290 Å, c = 8.913 Å, β = 91.55 °
Zr ×4 at 0.8652 0.5000 0.9435; neighbours 3 Ni at 2.61–3.12 Å, 11 Zr at 3.07–3.60 Å
Zr ×4 at 0.8668 0.5000 0.5568; neighbours 2 O at 2.26 Å, 3 Ni at 2.64–3.04 Å, 10 Zr at 3.09–3.45 Å
Zr ×4 at 0.9279 0.0000 0.2542; neighbours 1 O at 2.31 Å, 3 Ni at 2.66–3.35 Å, 11 Zr at 3.21–3.60 Å
Ni ×4 at 0.7357 0.5000 0.2516; neighbours 9 Zr at 2.61–3.35 Å
O ×2 at 0.5000 0.5000 0.5000; neighbours 6 Zr at 2.26–2.31 Å
Volume 159.4 Å³ per formula unit, formation energy -7.93 eV per formula unit

Sr6La2Al5Ta3O24
Space group R-3m (No. 166), 120 atoms in the conventional cell
Cell: a = 5.443 Å, c = 53.484 Å
Sr ×6 at 0.0000 0.0000 0.4370; neighbours 12 O at 2.72–2.76 Å
Sr ×6 at 0.6667 0.3333 0.3932; neighbours 12 O at 2.67–2.82 Å
Sr ×6 at 0.6667 0.3333 0.5210; neighbours 12 O at 2.72–2.74 Å
La ×6 at 0.3333 0.6667 0.3524; neighbours 12 O at 2.60–2.75 Å
Ta ×6 at 0.3333 0.6667 0.4163; neighbours 6 O at 1.96 Å
Ta ×3 at 0.0000 0.0000 0.5000; neighbours 6 O at 1.97 Å
Al ×3 at 0.3333 0.6667 0.6667; neighbours 6 O at 1.92 Å
Al ×6 at 0.0000 0.0000 0.3736; neighbours 6 O at 1.90 Å
Al ×6 at 0.6667 0.3333 0.4579; neighbours 6 O at 1.89 Å
O ×18 at 0.1645 0.3290 0.6467; neighbours 2 Al at 1.90–1.92 Å, 3 La at 2.60–2.72 Å, 1 Sr at 2.67 Å
O ×18 at 0.1649 0.3298 0.3944; neighbours 1 Al at 1.91 Å, 1 Ta at 1.97 Å, 3 Sr at 2.72–2.76 Å, 1 La at 2.75 Å
O ×18 at 0.9940 0.4970 0.4374; neighbours 1 Al at 1.89 Å, 1 Ta at 1.96 Å, 4 Sr at 2.72–2.82 Å
O ×18 at 0.8303 0.6605 0.4786; neighbours 1 Al at 1.90 Å, 1 Ta at 1.97 Å, 4 Sr at 2.72–2.74 Å
Volume 457.4 Å³ per formula unit, formation energy -140.72 eV per formula unit

YReN3
Space group R-3c (No. 167), 30 atoms in the conventional cell
Cell: a = 5.498 Å, c = 13.099 Å
Y ×6 at 0.0000 0.0000 0.2500; neighbours 12 N at 2.33–3.17 Å
Re ×6 at 0.3333 0.6667 0.6667; neighbours 6 N at 1.97 Å
N ×18 at 0.6667 0.7576 0.5833; neighbours 2 Re at 1.97 Å, 4 Y at 2.33–3.17 Å
Volume 57.1 Å³ per formula unit, formation energy -3.29 eV per formula unit